# Relaxed crystal structures (calculated, from a machine-learned potential, ±5 kJ/mol per atom)

### K2S
Space group P6_3/mmc (No. 194), 6 atoms in the conventional cell
Cell: a = 5.228 Å, c = 6.997 Å
K ×2 at 0.6667 0.3333 0.7500; neighbours 5 S at 3.02–3.50 Å
K ×2 at 0.0000 0.0000 0.0000; neighbours 6 S at 3.49 Å
S ×2 at 0.3333 0.6667 0.7500; neighbours 11 K at 3.02–3.50 Å
Volume 82.7 Å³ per formula unit, formation energy -345 kJ/mol
Same arrangement of atoms: CaH2, Cs2S

### Gd3Pd20P6
Space group Fm-3m (No. 225), 116 atoms in the conventional cell
Cell: a = 12.112 Å
Gd ×8 at 0.2500 0.7500 0.7500; neighbours 16 Pd at 2.83–3.30 Å
Gd ×4 at 0.5000 0.5000 0.0000; neighbours 12 Pd at 2.97 Å, 6 P at 3.18 Å
P ×24 at 0.7627 0.5000 0.0000; neighbours 8 Pd at 2.36–2.47 Å, 1 Gd at 3.18 Å
Pd ×32 at 0.8848 0.3848 0.8848; neighbours 3 P at 2.47 Å, 9 Pd at 2.79–3.00 Å, 1 Gd at 2.83 Å
Pd ×48 at 0.0000 0.1732 0.1732; neighbours 2 P at 2.36 Å, 9 Pd at 2.63–3.00 Å, 3 Gd at 2.97–3.30 Å
Volume 444.2 Å³ per formula unit, formation energy -2161 kJ/mol
Same arrangement of atoms: Nd3Pd20P6, U3Pd20Si6, Ce3Pd20P6, Nb3Ni20B6

### FeZn13
Space group P-1 (No. 2), 14 atoms in the conventional cell
Cell: a = 4.983 Å, b = 6.522 Å, c = 7.083 Å, α = 65.82 °, β = 79.88 °, γ = 81.65 °
Zn ×2 at 0.6995 0.4243 0.7817; neighbours 9 Zn at 2.55–2.97 Å, 1 Fe at 2.90 Å
Zn ×2 at 0.6742 0.7966 0.4033; neighbours 11 Zn at 2.60–3.01 Å, 1 Fe at 2.91 Å
Zn ×2 at 0.6637 0.2310 0.1927; neighbours 11 Zn at 2.60–3.02 Å, 1 Fe at 2.66 Å
Zn ×2 at 0.1792 0.3584 0.9514; neighbours 1 Fe at 2.49 Å, 11 Zn at 2.57–3.02 Å
Zn ×2 at 0.1608 0.0371 0.3229; neighbours 10 Zn at 2.57–2.92 Å, 1 Fe at 2.66 Å
Zn ×2 at 0.1540 0.6177 0.5654; neighbours 10 Zn at 2.55–2.86 Å
Zn ×1 at 0.5000 0.0000 0.0000; neighbours 2 Fe at 2.49 Å, 10 Zn at 2.57–2.85 Å
Fe ×1 at 0.0000 0.0000 0.0000; neighbours 12 Zn at 2.49–2.91 Å
Volume 206.1 Å³ per formula unit, formation energy 82 kJ/mol

### InZr2N
Space group P6_3/mmc (No. 194), 8 atoms in the conventional cell
Cell: a = 3.270 Å, c = 14.785 Å
Zr ×4 at 0.6667 0.3333 0.9156; neighbours 3 N at 2.26 Å, 3 In at 3.09 Å
In ×2 at 0.6667 0.3333 0.2500; neighbours 6 Zr at 3.09 Å, 6 In at 3.27 Å
N ×2 at 0.0000 0.0000 0.0000; neighbours 6 Zr at 2.26 Å
Volume 68.4 Å³ per formula unit, formation energy -466 kJ/mol

### Cd5SiP2O12
Space group P2_12_12_1 (No. 19), 80 atoms in the conventional cell
Cell: a = 6.695 Å, b = 10.098 Å, c = 14.851 Å
Cd ×4 at 0.6980 0.7146 0.4931; neighbours 6 O at 2.19–2.39 Å
Cd ×4 at 0.3936 0.5595 0.6648; neighbours 7 O at 2.22–2.57 Å
Cd ×4 at 0.1069 0.4455 0.8458; neighbours 6 O at 2.20–2.43 Å
Cd ×4 at 0.5784 0.6597 0.8609; neighbours 6 O at 2.20–2.61 Å
Cd ×4 at 0.9006 0.3307 0.6470; neighbours 6 O at 2.17–2.44 Å
Si ×4 at 0.4036 0.8609 0.6745; neighbours 4 O at 1.63 Å
P ×4 at 0.7397 0.0867 0.4947; neighbours 4 O at 1.53 Å
P ×4 at 0.1061 0.1256 0.8159; neighbours 4 O at 1.53–1.55 Å
O ×4 at 0.4749 0.7556 0.5968; neighbours 1 Si at 1.64 Å, 3 Cd at 2.19–2.30 Å
O ×4 at 0.0583 0.2218 0.8939; neighbours 1 P at 1.54 Å, 3 Cd at 2.34–2.39 Å
O ×4 at 0.5738 0.9728 0.6951; neighbours 1 Si at 1.63 Å, 3 Cd at 2.24–2.30 Å
O ×4 at 0.9303 0.0287 0.7981; neighbours 1 P at 1.55 Å, 3 Cd at 2.26–2.44 Å
O ×4 at 0.3498 0.7689 0.7612; neighbours 1 Si at 1.63 Å, 3 Cd at 2.25–2.57 Å
O ×4 at 0.1506 0.2097 0.7320; neighbours 1 P at 1.54 Å, 2 Cd at 2.34–2.43 Å
O ×4 at 0.5128 0.1111 0.4923; neighbours 1 P at 1.54 Å, 2 Cd at 2.28–2.32 Å
O ×4 at 0.2159 0.9405 0.6282; neighbours 1 Si at 1.64 Å, 3 Cd at 2.20–2.61 Å
O ×4 at 0.2775 0.0343 0.8443; neighbours 1 P at 1.53 Å, 2 Cd at 2.22–2.38 Å
O ×4 at 0.8243 0.1443 0.5824; neighbours 1 P at 1.53 Å, 2 Cd at 2.17–2.32 Å
O ×4 at 0.6627 0.8578 0.9092; neighbours 1 P at 1.53 Å, 2 Cd at 2.20–2.34 Å
O ×4 at 0.7911 0.9380 0.4975; neighbours 1 P at 1.54 Å, 3 Cd at 2.34–2.51 Å
Volume 251.0 Å³ per formula unit, formation energy -4162 kJ/mol

### Sn6SiO8
Space group P6_3mc (No. 186), 30 atoms in the conventional cell
Cell: a = 7.269 Å, c = 11.741 Å
Si ×2 at 0.3333 0.6667 0.5951; neighbours 4 O at 1.64 Å
Sn ×6 at 0.3440 0.1720 0.5942; neighbours 4 O at 2.05–2.46 Å
Sn ×6 at 0.4944 0.5056 0.8506; neighbours 4 O at 2.07–2.44 Å
O ×6 at 0.6147 0.8074 0.9189; neighbours 3 Sn at 2.07 Å
O ×6 at 0.4566 0.9131 0.5483; neighbours 1 Si at 1.65 Å, 3 Sn at 2.40–2.46 Å
O ×2 at 0.6667 0.3333 0.6165; neighbours 3 Sn at 2.05 Å
O ×2 at 0.6667 0.3333 0.2350; neighbours 1 Si at 1.64 Å, 3 Sn at 2.44 Å
Volume 268.6 Å³ per formula unit, formation energy -2574 kJ/mol

### Mn5SnP6O24
Space group P1 (No. 1), 36 atoms in the conventional cell
Cell: a = 8.457 Å, b = 8.462 Å, c = 8.505 Å, α = 61.04 °, β = 60.21 °, γ = 60.02 °
Mn ×1 at 0.9989 0.0121 0.9917; neighbours 6 O at 2.10–2.26 Å
Mn ×1 at 0.6453 0.0686 0.6433; neighbours 6 O at 1.84–1.93 Å
Mn ×1 at 0.4981 0.5018 0.4990; neighbours 6 O at 2.14–2.28 Å
Mn ×1 at 0.8504 0.4334 0.8572; neighbours 6 O at 1.85–2.18 Å
Mn ×1 at 0.3603 0.9292 0.3590; neighbours 6 O at 1.86–2.19 Å
Sn ×1 at 0.1428 0.5692 0.1439; neighbours 6 O at 1.98–2.08 Å
P ×1 at 0.9596 0.2348 0.2609; neighbours 4 O at 1.50–1.56 Å
P ×1 at 0.5491 0.2483 0.9492; neighbours 4 O at 1.48–1.55 Å
P ×1 at 0.2542 0.2459 0.5466; neighbours 4 O at 1.50–1.55 Å
P ×1 at 0.7474 0.7554 0.4569; neighbours 4 O at 1.49–1.56 Å
P ×1 at 0.4617 0.7555 0.0370; neighbours 4 O at 1.51–1.56 Å
P ×1 at 0.0349 0.7444 0.7527; neighbours 4 O at 1.51–1.56 Å
O ×1 at 0.5136 0.0744 0.1088; neighbours 1 P at 1.48 Å, 1 Mn at 2.01 Å
O ×1 at 0.3066 0.0645 0.5127; neighbours 1 P at 1.50 Å, 1 Mn at 1.89 Å
O ×1 at 0.1214 0.0623 0.3230; neighbours 1 P at 1.50 Å, 1 Mn at 1.86 Å
O ×1 at 0.9442 0.2177 0.1000; neighbours 1 P at 1.51 Å, 2 Mn at 2.10–2.18 Å
O ×1 at 0.9823 0.4248 0.2073; neighbours 1 P at 1.53 Å, 1 Sn at 1.98 Å
O ×1 at 0.7605 0.2512 0.4265; neighbours 1 P at 1.56 Å, 2 Mn at 1.92–2.24 Å
O ×1 at 0.7435 0.2459 0.9251; neighbours 1 P at 1.54 Å, 2 Mn at 1.92–2.18 Å
O ×1 at 0.5677 0.2566 0.7543; neighbours 1 P at 1.55 Å, 2 Mn at 1.91–2.25 Å
O ×1 at 0.8173 0.5733 0.6010; neighbours 1 P at 1.49 Å, 1 Mn at 2.00 Å
O ×1 at 0.4228 0.2555 0.5653; neighbours 1 P at 1.55 Å, 2 Mn at 1.93–2.21 Å
O ×1 at 0.9086 0.7764 0.2568; neighbours 1 P at 1.56 Å, 1 Sn at 2.05 Å, 1 Mn at 2.26 Å
O ×1 at 0.6099 0.5678 0.0040; neighbours 1 P at 1.51 Å, 1 Mn at 1.88 Å
O ×1 at 0.3867 0.4380 0.9725; neighbours 1 P at 1.53 Å, 1 Sn at 1.98 Å
O ×1 at 0.0877 0.2451 0.7375; neighbours 1 P at 1.53 Å, 2 Mn at 1.99–2.21 Å
O ×1 at 0.5796 0.7439 0.4401; neighbours 1 P at 1.55 Å, 2 Mn at 1.92–2.24 Å
O ×1 at 0.2086 0.4283 0.3825; neighbours 1 P at 1.53 Å, 1 Sn at 1.99 Å
O ×1 at 0.4454 0.7440 0.2303; neighbours 1 P at 1.54 Å, 2 Mn at 1.98–2.28 Å
O ×1 at 0.2605 0.7747 0.0552; neighbours 1 P at 1.56 Å, 1 Sn at 2.07 Å, 1 Mn at 2.22 Å
O ×1 at 0.2300 0.7157 0.5939; neighbours 1 P at 1.52 Å, 2 Mn at 2.14–2.19 Å
O ×1 at 0.9819 0.5679 0.8349; neighbours 1 P at 1.51 Å, 1 Mn at 1.85 Å
O ×1 at 0.0523 0.7704 0.9124; neighbours 1 P at 1.56 Å, 1 Sn at 2.08 Å, 1 Mn at 2.22 Å
O ×1 at 0.8773 0.9307 0.6890; neighbours 1 P at 1.53 Å, 1 Mn at 1.84 Å
O ×1 at 0.6877 0.9390 0.4959; neighbours 1 P at 1.53 Å, 1 Mn at 1.84 Å
O ×1 at 0.5013 0.9336 0.8738; neighbours 1 P at 1.53 Å, 1 Mn at 1.86 Å
Volume 434.4 Å³ per formula unit, formation energy -8091 kJ/mol

### Na7Mn10O24
Space group Cm (No. 8), 82 atoms in the conventional cell
Cell: a = 10.404 Å, b = 5.821 Å, c = 15.083 Å, β = 92.55 °
Na ×2 at 0.3272 0.5000 0.2900; neighbours 4 O at 2.17–2.33 Å
Na ×2 at 0.6639 0.5000 0.3317; neighbours 6 O at 2.31–2.35 Å
Na ×2 at 0.5235 0.0000 0.6347; neighbours 4 O at 2.12 Å
Na ×2 at 0.5006 0.0000 0.3702; neighbours 4 O at 2.20–2.27 Å
Na ×2 at 0.6715 0.0000 0.8414; neighbours 6 O at 2.11–2.31 Å
Na ×2 at 0.6677 0.5000 0.9562; neighbours 4 O at 2.08–2.10 Å
Na ×2 at 0.6749 0.5000 0.7145; neighbours 4 O at 2.07–2.13 Å
Mn ×2 at 0.4798 0.0000 0.9983; neighbours 6 O at 1.87–2.01 Å
Mn ×4 at 0.5668 0.7461 0.1549; neighbours 6 O at 1.86–1.98 Å
Mn ×2 at 0.5140 0.5000 0.5101; neighbours 6 O at 1.88–2.01 Å
Mn ×2 at 0.3140 0.0000 0.1537; neighbours 6 O at 1.89–2.00 Å
Mn ×4 at 0.2617 0.7532 0.5097; neighbours 6 O at 1.86–1.98 Å
Mn ×2 at 0.3515 0.5000 0.6729; neighbours 6 O at 1.81–1.98 Å
Mn ×4 at 0.4213 0.2471 0.8337; neighbours 6 O at 1.84–1.96 Å
O ×4 at 0.4070 0.7873 0.0798; neighbours 3 Mn at 1.92–1.98 Å
O ×2 at 0.6194 0.0000 0.0804; neighbours 3 Mn at 1.87–1.95 Å
O ×2 at 0.5043 0.5000 0.2191; neighbours 2 Mn at 1.86 Å, 2 Na at 2.17–2.32 Å
O ×2 at 0.6451 0.5000 0.0925; neighbours 3 Mn at 1.92–1.95 Å, 1 Na at 2.08 Å
O ×4 at 0.4206 0.2890 0.5833; neighbours 3 Mn at 1.94–1.98 Å, 1 Na at 2.12 Å
O ×4 at 0.7268 0.7292 0.2166; neighbours 2 Mn at 1.87–1.89 Å, 2 Na at 2.17–2.31 Å
O ×4 at 0.6007 0.2689 0.4491; neighbours 2 Mn at 1.87 Å, 2 Na at 2.20–2.34 Å
O ×2 at 0.3243 0.0000 0.4464; neighbours 2 Mn at 1.86 Å, 2 Na at 2.21–2.35 Å
O ×2 at 0.6823 0.5000 0.5737; neighbours 3 Mn at 1.94–1.96 Å, 1 Na at 2.13 Å
O ×2 at 0.4851 0.0000 0.2196; neighbours 3 Mn at 1.98–2.00 Å, 1 Na at 2.27 Å
O ×2 at 0.7122 0.0000 0.5851; neighbours 3 Mn at 1.92–1.95 Å, 1 Na at 2.13 Å
O ×2 at 0.3422 0.5000 0.4443; neighbours 3 Mn at 1.98–2.01 Å, 1 Na at 2.33 Å
O ×2 at 0.4867 0.0000 0.7724; neighbours 2 Mn at 1.86 Å, 2 Na at 2.13–2.15 Å
O ×4 at 0.5461 0.7781 0.9235; neighbours 2 Mn at 1.84–1.87 Å, 2 Na at 2.10–2.25 Å
O ×4 at 0.2885 0.2830 0.7452; neighbours 2 Mn at 1.81–1.89 Å, 2 Na at 2.07–2.31 Å
O ×2 at 0.4902 0.5000 0.7641; neighbours 3 Mn at 1.95 Å, 1 Na at 2.09 Å
O ×2 at 0.3610 0.5000 0.8977; neighbours 2 Mn at 1.88 Å, 1 Na at 2.11 Å
O ×2 at 0.3460 0.0000 0.8977; neighbours 3 Mn at 1.92–2.01 Å, 1 Na at 2.09 Å
Volume 456.3 Å³ per formula unit, formation energy -7213 kJ/mol